Relaxed crystal structures (computed, ±0.07 eV/atom)

### Fe17Al53Si12
Space group P-1 (No. 2), 82 atoms in the conventional cell
Cell: a = 8.781 Å, b = 8.781 Å, c = 16.839 Å, α = 99.93 °, β = 100.17 °, γ = 109.31 °
Al ×2 at 0.5783 0.6115 0.1927; neighbours 3 Fe at 2.55–2.58 Å, 6 Al at 2.64–2.75 Å
Al ×2 at 0.0804 0.6157 0.6934; neighbours 3 Fe at 2.54–2.57 Å, 6 Al at 2.65–2.75 Å
Al ×2 at 0.8076 0.9052 0.1029; neighbours 3 Fe at 2.53–2.67 Å, 7 Al at 2.59–2.92 Å, 1 Si at 2.77 Å
Al ×2 at 0.2997 0.8997 0.6113; neighbours 2 Fe at 2.49 Å, 9 Al at 2.70–2.99 Å, 1 Si at 2.73 Å
Al ×2 at 0.2559 0.2978 0.0473; neighbours 3 Fe at 2.52–2.70 Å, 7 Al at 2.58–2.89 Å, 1 Si at 2.77 Å
Al ×2 at 0.7694 0.3095 0.5505; neighbours 2 Fe at 2.49 Å, 9 Al at 2.71–2.99 Å, 1 Si at 2.72 Å
Al ×2 at 0.4444 0.7786 0.3431; neighbours 2 Fe at 2.49 Å, 9 Al at 2.71–2.99 Å, 1 Si at 2.75 Å
Al ×2 at 0.9471 0.7937 0.8532; neighbours 3 Fe at 2.53–2.66 Å, 7 Al at 2.58–2.91 Å, 1 Si at 2.74 Å
Al ×2 at 0.5832 0.3200 0.1221; neighbours 3 Fe at 2.55–2.62 Å, 6 Al at 2.62–2.92 Å, 1 Si at 2.80 Å
Al ×2 at 0.0872 0.3233 0.6257; neighbours 3 Fe at 2.53–2.63 Å, 6 Al at 2.63–2.87 Å, 1 Si at 2.85 Å
Al ×2 at 0.5862 0.5352 0.3381; neighbours 3 Fe at 2.53–2.60 Å, 6 Al at 2.63–2.88 Å, 1 Si at 2.86 Å
Al ×2 at 0.0884 0.5422 0.8400; neighbours 3 Fe at 2.54–2.65 Å, 6 Al at 2.64–2.91 Å, 1 Si at 2.80 Å
Al ×2 at 0.9071 0.7499 0.2278; neighbours 3 Fe at 2.51–2.66 Å, 6 Al at 2.64–2.92 Å, 1 Si at 2.81 Å
Al ×2 at 0.4106 0.7543 0.7338; neighbours 3 Fe at 2.51–2.61 Å, 6 Al at 2.62–2.87 Å, 1 Si at 2.84 Å
Al ×2 at 0.4797 0.2428 0.4168; neighbours 2 Fe at 2.39–2.40 Å, 3 Si at 2.62–2.72 Å, 6 Al at 2.70–2.90 Å
Al ×2 at 0.9826 0.2339 0.9255; neighbours 3 Fe at 2.44–2.62 Å, 5 Al at 2.59–2.92 Å, 3 Si at 2.64–2.74 Å
Al ×2 at 0.2153 0.9382 0.3758; neighbours 2 Fe at 2.38–2.41 Å, 3 Si at 2.60–2.70 Å, 6 Al at 2.71–2.88 Å
Al ×2 at 0.7318 0.9421 0.8853; neighbours 3 Fe at 2.44–2.61 Å, 5 Al at 2.58–2.92 Å, 3 Si at 2.65–2.76 Å
Al ×2 at 0.7946 0.1521 0.0293; neighbours 3 Fe at 2.44–2.64 Å, 5 Al at 2.58–2.91 Å, 3 Si at 2.64–2.74 Å
Al ×2 at 0.2883 0.1633 0.5308; neighbours 2 Fe at 2.39–2.41 Å, 3 Si at 2.61–2.71 Å, 6 Al at 2.71–2.90 Å
Al ×1 at 0.5000 0.0000 0.5000; neighbours 12 Al at 2.76–2.85 Å
Al ×2 at 0.5778 0.9264 0.2180; neighbours 3 Fe at 2.53 Å, 2 Si at 2.60–2.81 Å, 5 Al at 2.73–2.88 Å
Al ×2 at 0.0749 0.9309 0.7223; neighbours 3 Fe at 2.50–2.57 Å, 2 Si at 2.66–2.73 Å, 6 Al at 2.73–2.99 Å
Al ×2 at 0.4767 0.6433 0.0362; neighbours 3 Fe at 2.50–2.55 Å, 2 Si at 2.63–2.79 Å, 5 Al at 2.72–2.92 Å
Al ×2 at 0.9755 0.6449 0.5349; neighbours 3 Fe at 2.53–2.55 Å, 2 Si at 2.63–2.75 Å, 6 Al at 2.74–2.99 Å
Al ×2 at 0.2461 0.5557 0.1757; neighbours 3 Fe at 2.52–2.57 Å, 2 Si at 2.64–2.76 Å, 6 Al at 2.72–2.99 Å
Al ×2 at 0.7520 0.5632 0.6802; neighbours 3 Fe at 2.51–2.55 Å, 2 Si at 2.62–2.78 Å, 5 Al at 2.73–2.90 Å
Fe ×2 at 0.3110 0.7929 0.1037; neighbours 3 Si at 2.25–2.28 Å, 6 Al at 2.46–2.54 Å
Fe ×2 at 0.8093 0.7935 0.6030; neighbours 3 Si at 2.28–2.30 Å, 6 Al at 2.40–2.57 Å
Fe ×2 at 0.7645 0.1627 0.1710; neighbours 1 Si at 2.34 Å, 9 Al at 2.44–2.58 Å
Fe ×2 at 0.2652 0.1629 0.6700; neighbours 1 Si at 2.34 Å, 9 Al at 2.39–2.66 Å
Fe ×2 at 0.7592 0.4052 0.4191; neighbours 1 Si at 2.34 Å, 9 Al at 2.39–2.63 Å
Fe ×2 at 0.2600 0.4060 0.9183; neighbours 1 Si at 2.33 Å, 9 Al at 2.44–2.62 Å
Fe ×2 at 0.1349 0.6586 0.2974; neighbours 1 Si at 2.34 Å, 9 Al at 2.38–2.65 Å
Fe ×2 at 0.6339 0.6596 0.7969; neighbours 1 Si at 2.33 Å, 9 Al at 2.44–2.60 Å
Fe ×1 at 0.0000 0.0000 0.0000; neighbours 12 Al at 2.61–2.70 Å
Si ×2 at 0.5235 0.9805 0.0702; neighbours 2 Fe at 2.27–2.34 Å, 1 Si at 2.43 Å, 7 Al at 2.60–2.80 Å
Si ×2 at 0.0253 0.9783 0.5698; neighbours 2 Fe at 2.28–2.34 Å, 1 Si at 2.43 Å, 7 Al at 2.61–2.85 Å
Si ×2 at 0.1510 0.5471 0.0094; neighbours 2 Fe at 2.28–2.33 Å, 1 Si at 2.45 Å, 7 Al at 2.63–2.80 Å
Si ×2 at 0.6497 0.5437 0.5114; neighbours 2 Fe at 2.28–2.34 Å, 1 Si at 2.42 Å, 7 Al at 2.62–2.86 Å
Si ×2 at 0.2443 0.8567 0.2247; neighbours 2 Fe at 2.25–2.34 Å, 1 Si at 2.44 Å, 7 Al at 2.60–2.81 Å
Si ×2 at 0.7514 0.8629 0.7296; neighbours 2 Fe at 2.30–2.33 Å, 1 Si at 2.44 Å, 7 Al at 2.62–2.84 Å
Volume 1168.2 Å³ per formula unit, formation energy -0.257 eV/atom

### URh2Si2
Space group I4/mmm (No. 139), 10 atoms in the conventional cell
Cell: a = 3.999 Å, c = 10.027 Å
U ×2 at 0.0000 0.0000 0.0000; neighbours 10 Si at 3.07–3.82 Å, 8 Rh at 3.21 Å, 4 U at 4.00 Å
Si ×4 at 0.5000 0.5000 0.1186; neighbours 1 Si at 2.38 Å, 4 Rh at 2.39 Å, 5 U at 3.07–3.82 Å
Rh ×4 at 0.5000 0.0000 0.2500; neighbours 4 Si at 2.39 Å, 4 Rh at 2.83 Å, 4 U at 3.21 Å
Volume 80.2 Å³ per formula unit, formation energy -0.933 eV/atom

### SrNiRu5O11
Space group P6_3/m (No. 176), 144 atoms in the conventional cell
Cell: a = 11.732 Å, c = 13.026 Å
Sr ×2 at 0.3333 0.6667 0.7500; neighbours 12 O at 2.63–2.90 Å
Sr ×6 at 0.8171 0.6800 0.7500; neighbours 10 O at 2.53–2.97 Å
Ni ×2 at 0.6667 0.3333 0.7500; neighbours 5 O at 1.91–2.19 Å
Ni ×6 at 0.1481 0.8196 0.7500; neighbours 5 O at 1.84–2.12 Å
Ru ×4 at 0.0000 0.0000 0.6509; neighbours 6 O at 2.00–2.02 Å, 1 Ru at 2.58 Å
Ru ×12 at 0.9690 0.7296 0.5045; neighbours 6 O at 1.97–2.05 Å, 1 Ru at 2.55 Å
Ru ×12 at 0.5057 0.5107 0.6558; neighbours 6 O at 1.94–2.05 Å, 1 Ru at 2.45 Å
Ru ×12 at 0.7540 0.5099 0.5031; neighbours 6 O at 1.99–2.07 Å, 1 Ru at 2.55 Å
O ×12 at 0.8907 0.8252 0.5793; neighbours 3 Ru at 1.98–2.02 Å, 1 Sr at 2.67 Å
O ×12 at 0.4139 0.8284 0.5744; neighbours 3 Ru at 1.99 Å, 1 Sr at 2.82 Å
O ×12 at 0.4188 0.3211 0.6031; neighbours 3 Ru at 1.98–2.05 Å, 1 Sr at 2.68 Å
O ×12 at 0.9307 0.3371 0.5715; neighbours 3 Ru at 1.94–1.99 Å, 1 Sr at 2.81 Å
O ×6 at 0.0508 0.9032 0.7500; neighbours 1 Ni at 1.84 Å, 2 Ru at 2.00 Å, 2 Sr at 2.68–2.97 Å
O ×6 at 0.6072 0.4584 0.7500; neighbours 1 Ni at 1.91 Å, 2 Ru at 2.01 Å, 1 Sr at 2.53 Å
O ×6 at 0.5446 0.9015 0.7500; neighbours 1 Ni at 1.85 Å, 2 Ru at 1.96 Å, 1 Sr at 2.63 Å
O ×6 at 0.3338 0.9141 0.7500; neighbours 1 Ni at 1.89 Å, 2 Ru at 2.00 Å, 2 Sr at 2.70–2.90 Å
O ×4 at 0.6667 0.3333 0.9181; neighbours 3 Ru at 2.07 Å, 1 Ni at 2.19 Å
O ×12 at 0.1410 0.8118 0.9130; neighbours 3 Ru at 2.01–2.05 Å, 1 Ni at 2.12 Å
Volume 194.1 Å³ per formula unit, formation energy -1.306 eV/atom

### SmEu2SbO6
Space group Fm-3m (No. 225), 40 atoms in the conventional cell
Cell: a = 8.362 Å
Sm ×4 at 0.0000 0.0000 0.0000; neighbours 6 O at 2.22 Å
Eu ×8 at 0.2500 0.2500 0.7500; neighbours 12 O at 2.96 Å
Sb ×4 at 0.5000 0.5000 0.5000; neighbours 6 O at 1.96 Å
O ×24 at 0.2341 0.5000 0.0000; neighbours 1 Sb at 1.96 Å, 1 Sm at 2.22 Å, 4 Eu at 2.96 Å
Volume 146.2 Å³ per formula unit, formation energy -2.887 eV/atom

### CoAl2Cl8
Space group C2/c (No. 15), 44 atoms in the conventional cell
Cell: a = 12.906 Å, b = 7.556 Å, c = 11.492 Å, β = 92.80 °
Al ×8 at 0.4149 0.2488 0.4442; neighbours 4 Cl at 2.08–2.17 Å
Co ×4 at 0.5000 0.4928 0.7500; neighbours 6 Cl at 2.45–2.47 Å
Cl ×8 at 0.1525 0.9873 0.1325; neighbours 1 Al at 2.17 Å, 1 Co at 2.45 Å
Cl ×8 at 0.3382 0.0187 0.3889; neighbours 1 Al at 2.08 Å
Cl ×8 at 0.4303 0.2729 0.1182; neighbours 1 Al at 2.16 Å, 1 Co at 2.47 Å
Cl ×8 at 0.4175 0.2554 0.6324; neighbours 1 Al at 2.16 Å, 1 Co at 2.46 Å
Volume 279.8 Å³ per formula unit, formation energy -1.619 eV/atom

### LiLaBi2
Space group P4/nmm (No. 129), 8 atoms in the conventional cell, origin choice 2
Cell: a = 4.499 Å, c = 10.813 Å
Li ×2 at 0.7500 0.2500 0.0000; neighbours 4 Bi at 2.83 Å, 4 Li at 3.18 Å, 4 La at 3.58 Å
La ×2 at 0.7500 0.7500 0.2580; neighbours 8 Bi at 3.36–3.45 Å, 4 Li at 3.58 Å, 4 La at 4.50 Å
Bi ×2 at 0.7500 0.7500 0.8417; neighbours 4 Li at 2.83 Å, 4 La at 3.36 Å
Bi ×2 at 0.7500 0.2500 0.5000; neighbours 4 Bi at 3.18 Å, 4 La at 3.45 Å
Volume 109.4 Å³ per formula unit, formation energy -0.904 eV/atom